Crystal structure (computed, from a machine-learned potential, ±0.03 eV/atom)

CrF2
Space group P2_1/c (No. 14), 6 atoms in the conventional cell
Cell: a = 3.487 Å, b = 4.684 Å, c = 5.556 Å, β = 122.29 °
Cr ×2 at 0.5000 0.5000 0.5000
F ×4 at 0.7566 0.1996 0.7982
Volume 38.4 Å³ per formula unit, formation energy -2.694 eV/atom

---

Crystal structures (±0.05 eV per atom)

Mg14VCo
Space group P-6m2 (No. 187), 16 atoms in the conventional cell
Cell: a = 6.233 Å, c = 9.890 Å
Mg ×3 at 0.6644 0.8322 0.0000; neighbours 10 Mg at 3.04–3.14 Å, 2 Co at 3.12 Å
Mg ×3 at 0.6713 0.8356 0.5000; neighbours 10 Mg at 3.05–3.16 Å, 2 V at 3.12 Å
Mg ×6 at 0.8258 0.1742 0.2435; neighbours 1 Co at 2.96 Å, 10 Mg at 2.98–3.26 Å, 1 V at 3.06 Å
Mg ×2 at 0.3333 0.6667 0.2532; neighbours 12 Mg at 3.05–3.12 Å
V ×1 at 0.6667 0.3333 0.5000; neighbours 12 Mg at 3.06–3.12 Å
Co ×1 at 0.6667 0.3333 0.0000; neighbours 12 Mg at 2.96–3.12 Å
Volume 332.8 Å³ per formula unit, formation energy 2.17 eV per formula unit
Same arrangement of atoms: Mg14CdGa, Mg14TiMn, Mg14AlGa, Mg14YTi

Rb2CuLaCl6
Space group Fm-3m (No. 225), 40 atoms in the conventional cell
Cell: a = 10.524 Å
Rb ×8 at 0.2500 0.2500 0.7500; neighbours 12 Cl at 3.72 Å
La ×4 at 0.5000 0.5000 0.0000; neighbours 6 Cl at 2.74 Å
Cu ×4 at 0.5000 0.0000 0.0000; neighbours 6 Cl at 2.52 Å
Cl ×24 at 0.7604 0.0000 0.5000; neighbours 1 Cu at 2.52 Å, 1 La at 2.74 Å, 4 Rb at 3.72 Å
Volume 291.4 Å³ per formula unit, formation energy -21.02 eV per formula unit
Same arrangement of atoms: Rb2NaTbCl6, Cs2NaSmF6, Ba2ZnUO6, Ba2CePrO6

Na12Mn3S6O24F8
Space group P-1 (No. 2), 53 atoms in the conventional cell
Cell: a = 9.412 Å, b = 9.502 Å, c = 9.588 Å, α = 114.16 °, β = 104.33 °, γ = 109.41 °
Na ×2 at 0.6976 0.0513 0.2019; neighbours 5 O at 2.36–2.88 Å, 2 F at 2.43 Å
Na ×2 at 0.1560 0.1517 0.4354; neighbours 2 F at 2.30–2.43 Å, 5 O at 2.33–3.00 Å
Na ×2 at 0.1051 0.6749 0.9794; neighbours 4 O at 2.32–2.39 Å, 2 F at 2.36–2.44 Å
Na ×2 at 0.6679 0.4311 0.2184; neighbours 4 O at 2.23–2.96 Å, 2 F at 2.30 Å
Na ×2 at 0.6688 0.5028 0.6354; neighbours 2 F at 2.29–2.37 Å, 4 O at 2.37–2.52 Å
Na ×2 at 0.7822 0.7184 0.0845; neighbours 5 O at 2.28–2.96 Å, 2 F at 2.34–2.36 Å
Mn ×1 at 0.0000 0.5000 0.5000; neighbours 4 F at 1.86–1.90 Å, 2 O at 2.11 Å
Mn ×1 at 0.0000 0.0000 0.0000; neighbours 4 F at 1.87 Å, 2 O at 2.14 Å
Mn ×1 at 0.5000 0.0000 0.5000; neighbours 6 O at 2.07–2.21 Å
S ×2 at 0.0912 0.7671 0.3604; neighbours 4 O at 1.46–1.49 Å
S ×2 at 0.5410 0.3384 0.8196; neighbours 4 O at 1.46–1.48 Å
S ×2 at 0.3935 0.1240 0.2276; neighbours 4 O at 1.47–1.49 Å
O ×2 at 0.6831 0.4002 0.9770; neighbours 1 S at 1.47 Å, 3 Na at 2.26–2.48 Å
O ×2 at 0.5772 0.2616 0.6725; neighbours 1 S at 1.48 Å, 1 Mn at 2.07 Å, 1 Na at 2.37 Å
O ×2 at 0.9434 0.7894 0.3591; neighbours 1 S at 1.47 Å, 4 Na at 2.33–3.00 Å
O ×2 at 0.4138 0.2860 0.3653; neighbours 1 S at 1.47 Å, 3 Na at 2.38–2.72 Å
O ×2 at 0.5312 0.4936 0.8288; neighbours 1 S at 1.48 Å, 3 Na at 2.23–2.52 Å
O ×2 at 0.3836 0.2100 0.7946; neighbours 1 S at 1.46 Å, 2 Na at 2.28–2.36 Å
O ×2 at 0.2348 0.9391 0.4240; neighbours 1 S at 1.48 Å, 1 Mn at 2.21 Å, 1 Na at 2.34 Å
O ×2 at 0.4535 0.1559 0.1105; neighbours 1 S at 1.47 Å, 3 Na at 2.29–2.88 Å
O ×2 at 0.0517 0.6349 0.1880; neighbours 1 S at 1.46 Å, 3 Na at 2.32–2.96 Å
O ×2 at 0.1393 0.7113 0.4804; neighbours 1 S at 1.49 Å, 1 Mn at 2.11 Å, 1 Na at 2.55 Å
O ×2 at 0.4877 0.0537 0.2990; neighbours 1 S at 1.47 Å, 1 Mn at 2.17 Å, 1 Na at 2.39 Å
O ×2 at 0.2121 0.9882 0.1301; neighbours 1 S at 1.49 Å, 1 Mn at 2.14 Å, 2 Na at 2.39–2.97 Å
F ×2 at 0.8330 0.5696 0.5064; neighbours 1 Mn at 1.90 Å, 3 Na at 2.29–2.43 Å
F ×2 at 0.9353 0.0178 0.1737; neighbours 1 Mn at 1.87 Å, 3 Na at 2.30–2.43 Å
F ×2 at 0.8680 0.3465 0.2656; neighbours 1 Mn at 1.86 Å, 3 Na at 2.30–2.44 Å
F ×2 at 0.8914 0.7549 0.9000; neighbours 1 Mn at 1.87 Å, 3 Na at 2.34–2.44 Å
Volume 660.6 Å³ per formula unit, formation energy -119.50 eV per formula unit

CaBi2P2O10
Space group Cc (No. 9), 60 atoms in the conventional cell
Cell: a = 7.760 Å, b = 12.613 Å, c = 8.745 Å, β = 113.40 °
Ca ×4 at 0.6439 0.3803 0.4940; neighbours 8 O at 2.39–2.85 Å
Bi ×4 at 0.8474 0.7769 0.7295; neighbours 6 O at 1.91–2.25 Å
Bi ×4 at 0.1226 0.4844 0.2893; neighbours 6 O at 2.18–2.52 Å
P ×4 at 0.8185 0.6326 0.3990; neighbours 4 O at 1.53–1.56 Å
P ×4 at 0.9271 0.8781 0.1030; neighbours 4 O at 1.52–1.55 Å
O ×4 at 0.6258 0.6633 0.7111; neighbours 1 P at 1.54 Å, 1 Bi at 2.19 Å, 1 Ca at 2.48 Å
O ×4 at 0.1994 0.5994 0.1310; neighbours 2 Bi at 1.93–2.24 Å
O ×4 at 0.8796 0.4634 0.0187; neighbours 1 P at 1.55 Å, 1 Bi at 2.38 Å, 1 Ca at 2.64 Å
O ×4 at 0.3375 0.6090 0.7297; neighbours 1 P at 1.53 Å, 1 Bi at 2.27 Å, 1 Ca at 2.58 Å
O ×4 at 0.9413 0.0207 0.5146; neighbours 1 P at 1.52 Å, 1 Ca at 2.42 Å, 1 Bi at 2.52 Å
O ×4 at 0.0086 0.3376 0.3425; neighbours 2 Bi at 1.91–2.18 Å
O ×4 at 0.1036 0.8723 0.8037; neighbours 1 P at 1.54 Å, 1 Bi at 2.19 Å, 1 Ca at 2.85 Å
O ×4 at 0.8960 0.6255 0.2637; neighbours 1 P at 1.53 Å, 1 Ca at 2.39 Å, 1 Bi at 2.45 Å
O ×4 at 0.8895 0.2633 0.0002; neighbours 1 P at 1.56 Å, 1 Bi at 2.22 Å, 1 Ca at 2.70 Å
O ×4 at 0.8096 0.7964 0.9700; neighbours 1 P at 1.55 Å, 1 Bi at 2.25 Å, 1 Ca at 2.62 Å
Volume 196.4 Å³ per formula unit, formation energy -31.09 eV per formula unit